# Li2A3NbO8 in R-3m (No. 166): A = Ti, V, Cr, Fe and Co (computed, machine-learned potential, ±3 kJ/mol per atom)

| compound | a (Å) | c (Å) | A–O distance (Å) | energy of formation (kJ/mol) |
| --- | --- | --- | --- | --- |
| Li2Ti3NbO8 | 5.976 | 14.701 | 2.00 | -3945 |
| Li2V3NbO8 | 5.907 | 14.694 | 1.98 | -3526 |
| Li2Cr3NbO8 | 5.873 | 14.561 | 1.97 | -3376 |
| Li2Fe3NbO8 | 5.928 | 14.805 | 1.98 | -2850 |
| Li2Co3NbO8 | 5.736 | 14.028 | 1.91 | -2586 |

# Mg14TNb in Amm2 (No. 38): T = Ti, V, Mn, Fe, Cu and Zn (±0.05 eV per atom)

Mg14TiNb: a 10.108 Å; b 6.122 Å; c 11.124 Å; volume per formula unit 344.2 Å³; T–Mg distance 3.02 Å; energy of formation 1.69 eV per formula unit. Mg14VNb: a 10.069 Å; b 6.144 Å; c 11.012 Å; volume per formula unit 340.6 Å³; T–Mg distance 2.98 Å; energy of formation 2.22 eV per formula unit. Mg14MnNb: a 10.061 Å; b 6.219 Å; c 10.964 Å; volume per formula unit 343.0 Å³; T–Mg distance 3.01 Å; energy of formation 1.54 eV per formula unit. Mg14FeNb: a 9.983 Å; b 6.147 Å; c 10.952 Å; volume per formula unit 336.1 Å³; T–Mg distance 2.91 Å; energy of formation 2.12 eV per formula unit. Mg14CuNb: a 9.920 Å; b 6.245 Å; c 10.867 Å; volume per formula unit 336.6 Å³; T–Mg distance 2.92 Å; energy of formation 1.53 eV per formula unit. Mg14ZnNb: a 10.040 Å; b 6.221 Å; c 10.905 Å; volume per formula unit 340.6 Å³; T–Mg distance 3.00 Å; energy of formation 1.13 eV per formula unit.

# Mg14TNb in P-6m2 (No. 187): T = Ti, V, Mn, Fe, Co, Cu and Zn (±0.05 eV/atom)

- Mg14TiNb: a 6.311 Å, c 9.956 Å, volume per formula unit 343.4 Å³, energy of formation 0.129 eV/atom
- Mg14VNb: a 6.281 Å, c 9.983 Å, volume per formula unit 341.1 Å³, energy of formation 0.157 eV/atom
- Mg14MnNb: a 6.288 Å, c 10.010 Å, volume per formula unit 342.8 Å³, energy of formation 0.102 eV/atom
- Mg14FeNb: a 6.254 Å, c 9.902 Å, volume per formula unit 335.4 Å³, energy of formation 0.146 eV/atom
- Mg14CoNb: a 6.231 Å, c 9.855 Å, volume per formula unit 331.4 Å³, energy of formation 0.131 eV/atom
- Mg14CuNb: a 6.255 Å, c 9.888 Å, volume per formula unit 335.0 Å³, energy of formation 0.086 eV/atom
- Mg14ZnNb: a 6.278 Å, c 9.984 Å, volume per formula unit 340.8 Å³, energy of formation 0.070 eV/atom